Mixtures of solids and their lowest-energy products at 0 K (computed)

5 BaO + Tc2O7 → 3 BaO2 + 2 BaTcO3   -350 ± 30 kJ/mol
US3 + As2S3: no products of lower energy found
B2S3 + Ga2S3: no products of lower energy found
Rh2Se3 + Y2Se3: no products of lower energy found
PbI2 + CaI2: no products of lower energy found
IrF3 + ErF3: no products of lower energy found
3 NiSe + 2 Lu → 3 Ni + Lu2Se3   -787 ± 30 kJ/mol
SbCl3 + Gd → Sb + GdCl3   -625 ± 10 kJ/mol
PuF4 + 4 Rb → Pu + 4 RbF   -398 ± 17 kJ/mol
SrBr2 + Be: no products of lower energy found


Crystal structures of BaO2 (±1.9 kJ/mol)

A) I4/mmm, 48.7 Å³ per formula unit, relative energy 0.0 kJ/mol
   Ba: 10 O at 2.66–2.78 Å
   O: 1 O at 1.50 Å, 5 Ba at 2.66–2.78 Å

B) P2_1/c, 52.1 Å³ per formula unit, relative energy 22.8 kJ/mol
   Ba: 10 O at 2.70–3.22 Å
   Ba: 8 O at 2.58–2.83 Å
   O: 1 O at 1.50 Å, 4 Ba at 2.59–2.75 Å
   O: 1 O at 1.50 Å, 5 Ba at 2.67–3.16 Å
   O: 1 O at 1.50 Å, 4 Ba at 2.58–2.75 Å
   O: 1 O at 1.50 Å, 5 Ba at 2.66–3.22 Å

C) Pnma, 50.1 Å³ per formula unit, relative energy 208.5 kJ/mol
   Ba: 11 O at 2.59–3.16 Å
   Ba: 11 O at 2.57–3.30 Å
   O: 5 Ba at 2.59–2.85 Å
   O: 5 Ba at 2.57–2.84 Å
   O: 6 Ba at 2.84–3.30 Å


BaMO3 in Pm-3m (No. 221): M = Ce, Pr, Nd and Tb (±0.7 kcal/mol per atom)

| compound | a (Å) | volume per formula unit (Å³) | M–O distance (Å) | energy of formation (kcal/mol) |
| --- | --- | --- | --- | --- |
| BaCeO3 | 4.419 | 86.3 | 2.21 | -398 |
| BaPrO3 | 4.391 | 84.7 | 2.20 | -368 |
| BaNdO3 | 4.384 | 84.2 | 2.19 | -350 |
| BaTbO3 | 4.285 | 78.7 | 2.14 | -384 |


Reactions of solids, 0 K

BaO + Tb2O3 → BaTb2O4
Formation energies (eV): BaO -5.73; Tb2O3 -19.27; BaTb2O4 -25.25.
ΔE = 1×(-25.25) − 1×(-5.73) − 1×(-19.27) = -0.25 ± 0.12 eV

2 KF + HoF3 → K2HoF5
Formation energies (eV): KF -5.89; HoF3 -17.65; K2HoF5 -29.95.
ΔE = 1×(-29.95) − 2×(-5.89) − 1×(-17.65) = -0.52 ± 0.06 eV


BaM4O8 in P-31m (No. 162): M = Cr, Fe, Co and Ni (±0.03 eV per atom)

compound  a (Å)  c (Å)  volume per formula unit (Å³)  M–O distance (Å)  formation energy (eV per formula unit)
BaCr4O8   5.423  7.373  187.8                         1.80              -25.65
BaFe4O8   5.433  7.331  187.4                         1.81              -20.73
BaCo4O8   5.376  7.287  182.4                         1.79              -15.70
BaNi4O8   5.304  7.181  175.0                         1.78              -11.40


Crystal structures of BaO4 (±3 kJ/mol)

1) P2_1/c, 84.2 Å³ per formula unit, energy above the lowest 0.0 kJ/mol; a = 4.204 Å, b = 10.218 Å, c = 8.112 Å, β = 104.8 °
   Ba (0.183, 0.661, 0.818): 12 O at 2.71–3.57 Å
   O (0.708, 0.485, 0.868): 1 O at 1.33 Å, 3 Ba at 2.79–2.89 Å
   O (0.424, 0.209, 0.906): 1 O at 1.33 Å, 3 Ba at 2.76–2.79 Å
   O (0.223, 0.211, 0.008): 1 O at 1.33 Å, 3 Ba at 2.80–2.85 Å
   O (0.138, 0.928, 0.737): 1 O at 1.33 Å, 3 Ba at 2.71–3.57 Å

2) P2_1/c, 85.9 Å³ per formula unit, energy above the lowest 3.6 kJ/mol; a = 5.321 Å, b = 8.207 Å, c = 7.971 Å, β = 99.1 °
   Ba (0.658, 0.443, 0.787): 12 O at 2.69–3.64 Å
   O (0.151, 0.529, 0.842): 1 O at 1.34 Å, 3 Ba at 2.69–2.98 Å
   O (0.565, 0.739, 0.966): 1 O at 1.34 Å, 4 Ba at 2.74–3.64 Å
   O (0.407, 0.833, 0.039): 1 O at 1.34 Å, 3 Ba at 2.71–2.87 Å
   O (0.967, 0.164, 0.724): 1 O at 1.34 Å, 2 Ba at 2.71–2.91 Å


Relaxed crystal structures (±0.03 eV per atom)

### Ba3PbV4O14
Space group P-1 (No. 2), 44 atoms in the conventional cell
Cell: a = 7.285 Å, b = 7.304 Å, c = 13.261 Å, α = 94.14 °, β = 99.39 °, γ = 92.13 °
Ba ×2 at 0.2619 0.2209 0.6583; neighbours 10 O at 2.72–3.03 Å
Ba ×2 at 0.8338 0.0781 0.8407; neighbours 9 O at 2.68–2.86 Å
Ba ×2 at 0.2010 0.6545 0.8611; neighbours 9 O at 2.68–3.44 Å
V ×2 at 0.3169 0.4360 0.1185; neighbours 4 O at 1.68–1.82 Å
V ×2 at 0.6844 0.8480 0.0793; neighbours 4 O at 1.67–1.83 Å
V ×2 at 0.2881 0.8164 0.4148; neighbours 4 O at 1.65–1.81 Å
V ×2 at 0.0732 0.7617 0.6077; neighbours 4 O at 1.67–1.82 Å
Pb ×2 at 0.3982 0.3459 0.3720; neighbours 7 O at 2.31–3.01 Å
O ×2 at 0.2014 0.5901 0.6523; neighbours 1 V at 1.68 Å, 2 Ba at 2.75–2.78 Å, 1 Pb at 3.01 Å
O ×2 at 0.6115 0.0158 0.6414; neighbours 1 V at 1.68 Å, 1 Pb at 2.63 Å, 2 Ba at 2.86–3.03 Å
O ×2 at 0.4868 0.5326 0.2107; neighbours 1 V at 1.69 Å, 1 Pb at 2.77 Å, 2 Ba at 2.81–2.95 Å
O ×2 at 0.8098 0.4050 0.9415; neighbours 1 V at 1.68 Å, 2 Ba at 2.68–2.70 Å
O ×2 at 0.8317 0.7187 0.1526; neighbours 1 V at 1.69 Å, 3 Ba at 2.72–2.79 Å
O ×2 at 0.8210 0.7021 0.8240; neighbours 1 V at 1.70 Å, 2 Ba at 2.74–2.77 Å, 1 Pb at 2.81 Å
O ×2 at 0.5414 0.3388 0.5519; neighbours 1 V at 1.74 Å, 2 Pb at 2.44 Å, 1 Ba at 2.80 Å
O ×2 at 0.4356 0.2983 0.0314; neighbours 2 V at 1.82 Å, 1 Ba at 2.79 Å
O ×2 at 0.0593 0.9068 0.7096; neighbours 1 V at 1.67 Å, 3 Ba at 2.84–2.92 Å
O ×2 at 0.1786 0.9854 0.9581; neighbours 1 V at 1.70 Å, 3 Ba at 2.68–2.86 Å
O ×2 at 0.1432 0.3150 0.4541; neighbours 1 V at 1.71 Å, 1 Pb at 2.31 Å, 1 Ba at 2.85 Å
O ×2 at 0.5450 0.9444 0.1539; neighbours 1 V at 1.67 Å, 3 Ba at 2.77–3.44 Å
O ×2 at 0.1951 0.8985 0.5270; neighbours 2 V at 1.81–1.82 Å, 1 Ba at 2.80 Å
O ×2 at 0.8780 0.2884 0.6721; neighbours 1 V at 1.65 Å, 2 Ba at 2.86–2.89 Å
Volume 346.7 Å³ per formula unit, formation energy -60.39 eV per formula unit

### BaPdO5
Space group P2/c (No. 13), 14 atoms in the conventional cell
Cell: a = 4.727 Å, b = 5.314 Å, c = 6.955 Å, β = 95.83 °
Ba ×2 at 0.5000 0.4006 0.7500; neighbours 14 O at 2.63–3.35 Å
Pd ×2 at 0.0000 0.0000 0.0000; neighbours 6 O at 2.00 Å
O ×4 at 0.9553 0.6819 0.6470; neighbours 1 O at 1.45 Å, 1 Pd at 2.00 Å, 3 Ba at 2.77–3.35 Å
O ×4 at 0.5854 0.9218 0.9425; neighbours 1 O at 1.45 Å, 1 Pd at 2.00 Å, 3 Ba at 2.80–3.08 Å
O ×2 at 0.0000 0.1853 0.7500; neighbours 2 Pd at 2.00 Å, 2 Ba at 2.63 Å
Volume 86.9 Å³ per formula unit, formation energy -7.42 eV per formula unit

### Ba4PdO6
Space group R-3c (No. 167), 66 atoms in the conventional cell
Cell: a = 10.151 Å, c = 12.625 Å
Ba ×18 at 0.7028 0.6667 0.9167; neighbours 8 O at 2.71–2.85 Å
Ba ×6 at 0.0000 0.0000 0.2500; neighbours 6 O at 2.60 Å
Pd ×6 at 0.6667 0.3333 0.8333; neighbours 6 O at 2.08 Å
O ×36 at 0.4887 0.6445 0.0721; neighbours 1 Pd at 2.08 Å, 5 Ba at 2.60–2.85 Å
Volume 187.8 Å³ per formula unit, formation energy -26.14 eV per formula unit

### Ba51Pd24O10
Space group P1 (No. 1), 85 atoms in the conventional cell
Cell: a = 10.926 Å, b = 11.023 Å, c = 27.028 Å, α = 89.31 °, β = 89.51 °, γ = 60.47 °
Ba: neighbours 3 to 6 Pd at 2.97–4.42 Å, 10 to 13 Ba at 3.64–5.37 Å, 0 to 3 O at 2.63–2.88 Å
Pd: neighbours 7 to 9 Ba at 2.97–4.42 Å
O: neighbours 6 Ba at 2.63–2.88 Å
Volume 2832.2 Å³ per formula unit, formation energy -79.50 eV per formula unit

### BaPdSe2O6
Space group C2/c (No. 15), 40 atoms in the conventional cell
Cell: a = 8.056 Å, b = 5.213 Å, c = 15.942 Å, β = 91.41 °
Ba ×4 at 0.5000 0.9756 0.2500; neighbours 10 O at 2.71–3.43 Å
Pd ×4 at 0.5000 0.0000 0.0000; neighbours 4 O at 2.00–2.02 Å
Se ×8 at 0.1286 0.0070 0.0941; neighbours 3 O at 1.67–1.73 Å
O ×8 at 0.1773 0.0473 0.1955; neighbours 1 Se at 1.67 Å, 3 Ba at 2.75–3.43 Å
O ×8 at 0.4625 0.7146 0.0827; neighbours 1 Se at 1.73 Å, 1 Pd at 2.02 Å, 1 Ba at 3.00 Å
O ×8 at 0.5210 0.2246 0.1013; neighbours 1 Se at 1.71 Å, 1 Pd at 2.00 Å, 1 Ba at 2.71 Å
Volume 167.3 Å³ per formula unit, formation energy -14.79 eV per formula unit

### BaPdSm2O5
Space group P4/mbm (No. 127), 18 atoms in the conventional cell
Cell: a = 6.623 Å, c = 5.856 Å
Ba ×2 at 0.5000 0.5000 0.0000; neighbours 10 O at 2.93–2.95 Å
Sm ×4 at 0.6726 0.1726 0.5000; neighbours 8 O at 2.26–2.54 Å
Pd ×2 at 0.0000 0.5000 0.0000; neighbours 4 O at 1.99 Å
O ×2 at 0.5000 0.5000 0.5000; neighbours 4 Sm at 2.45 Å, 2 Ba at 2.93 Å
O ×8 at 0.1419 0.6419 0.2530; neighbours 1 Pd at 1.99 Å, 3 Sm at 2.26–2.54 Å, 2 Ba at 2.95 Å
Volume 128.4 Å³ per formula unit, formation energy -26.71 eV per formula unit

### BaPrO3
Space group Pnma (No. 62), 20 atoms in the conventional cell
Cell: a = 6.161 Å, b = 8.699 Å, c = 6.187 Å
Ba ×4 at 0.9802 0.7500 0.5060; neighbours 12 O at 2.68–3.57 Å
Pr ×4 at 0.0000 0.5000 0.0000; neighbours 6 O at 2.22 Å
O ×8 at 0.7233 0.9603 0.7757; neighbours 2 Pr at 2.22 Å, 4 Ba at 2.72–3.57 Å
O ×4 at 0.5135 0.7500 0.4262; neighbours 2 Pr at 2.22 Å, 4 Ba at 2.68–3.52 Å
Volume 82.9 Å³ per formula unit, formation energy -16.17 eV per formula unit

### BaPrO3
Space group Imma (No. 74), 20 atoms in the conventional cell
Cell: a = 6.148 Å, b = 8.673 Å, c = 6.219 Å
Ba ×4 at 0.5000 0.7500 0.9920; neighbours 12 O at 2.67–3.55 Å
Pr ×4 at 0.0000 0.5000 0.0000; neighbours 6 O at 2.22 Å
O ×8 at 0.7500 0.4559 0.2500; neighbours 2 Pr at 2.22 Å, 4 Ba at 2.80–3.38 Å
O ×4 at 0.0000 0.7500 0.0789; neighbours 2 Pr at 2.22 Å, 4 Ba at 2.67–3.55 Å
Volume 82.9 Å³ per formula unit, formation energy -16.17 eV per formula unit


Mixtures of solids and their lowest-energy products at 0 K

BaO + PtO2 ⟶ BaPtO3   -0.97 ± 0.08 eV
3 CdS + 2 Y ⟶ 3 Cd + Y2S3   -7.38 ± 0.3 eV
AlCl3 + Dy ⟶ Al + DyCl3   -3.13 ± 0.1 eV
NiSe + Cr2Se3: no products of lower energy found


Reactions of solids, 0 K

3 BaO + 2 LuI3 -> 3 BaI2 + Lu2O3
Formation energies (eV): BaO -5.729; LuI3 -5.780; BaI2 -6.325; Lu2O3 -19.872.
ΔE = 3×(-6.325) + 1×(-19.872) − 3×(-5.729) − 2×(-5.780) ≈ -10.10 ± 0.2 eV

MgTe + CdO -> MgO + CdTe
Formation energies (eV): MgTe -2.15; CdO -2.66; MgO -6.26; CdTe -1.06.
ΔE = 1×(-6.26) + 1×(-1.06) − 1×(-2.15) − 1×(-2.66) = -2.51 ± 0.12 eV

Li2Te + BaF2 -> 2 LiF + BaTe
Formation energies (eV): Li2Te -3.604; BaF2 -12.581; LiF -6.424; BaTe -4.203.
ΔE = 2×(-6.424) + 1×(-4.203) − 1×(-3.604) − 1×(-12.581) ≈ -0.87 ± 0.18 eV

Ag2O + BaS -> Ag2S + BaO
Formation energies (eV): Ag2O -0.36; BaS -4.91; Ag2S -0.31; BaO -5.73.
ΔE = 1×(-0.31) + 1×(-5.73) − 1×(-0.36) − 1×(-4.91) = -0.77 ± 0.11 eV

CaO + ZnS -> CaS + ZnO
Formation energies (eV): CaO -6.584; ZnS -2.093; CaS -4.925; ZnO -3.652.
ΔE = 1×(-4.925) + 1×(-3.652) − 1×(-6.584) − 1×(-2.093) ≈ 0.10 ± 0.09 eV

3 AgF + NdBr3 -> 3 AgBr + NdF3
Formation energies (eV): AgF -2.115; NdBr3 -8.723; AgBr -0.974; NdF3 -17.610.
ΔE = 3×(-0.974) + 1×(-17.610) − 3×(-2.115) − 1×(-8.723) ≈ -5.46 ± 0.07 eV

3 BeI2 + Sc2Se3 -> 3 BeSe + 2 ScI3
Formation energies (eV): BeI2 -2.177; Sc2Se3 -9.849; BeSe -2.106; ScI3 -5.196.
ΔE = 3×(-2.106) + 2×(-5.196) − 3×(-2.177) − 1×(-9.849) ≈ -0.33 ± 0.4 eV

3 SrS + 2 AlBr3 -> 3 SrBr2 + Al2S3
Formation energies (eV): SrS -4.971; AlBr3 -5.154; SrBr2 -7.359; Al2S3 -6.615.
ΔE = 3×(-7.359) + 1×(-6.615) − 3×(-4.971) − 2×(-5.154) ≈ -3.47 ± 0.3 eV


Ba3LO5 in I4/mcm (No. 140): L = Ti, Cr, Mn and Co (±0.03 eV/atom)

| compound | a (Å) | c (Å) | L–O distance (Å) | formation energy (eV/atom) |
| --- | --- | --- | --- | --- |
| Ba3TiO5 | 7.265 | 11.823 | 1.81 | −3.221 |
| Ba3CrO5 | 7.240 | 11.657 | 1.77 | −2.806 |
| Ba3MnO5 | 7.190 | 11.853 | 1.77 | −2.675 |
| Ba3CoO5 | 7.239 | 11.586 | 1.79 | −2.416 |